Crystal structures (computed, ±1.2 kcal/mol per atom)

### FeBi9Ti6O27
Space group P1 (No. 1), 43 atoms in the conventional cell
Cell: a = 5.325 Å, b = 5.432 Å, c = 21.296 Å, α = 96.72 °, β = 96.75 °, γ = 91.29 °
Ti ×1; neighbours 6 O at 1.86–2.02 Å
Ti ×1; neighbours 6 O at 1.89–2.13 Å, 1 Ti at 2.86 Å
Ti ×1; neighbours 5 O at 1.80–2.09 Å, 1 Ti at 2.86 Å
Ti ×1; neighbours 5 O at 1.70–2.10 Å
Ti ×1; neighbours 6 O at 1.77–2.24 Å
Ti ×1; neighbours 6 O at 1.81–2.10 Å
Fe ×1; neighbours 5 O at 1.81–2.10 Å
Bi ×1; neighbours 5 O at 2.20–2.76 Å
Bi ×1; neighbours 6 O at 2.11–2.86 Å
Bi ×1; neighbours 7 O at 2.20–2.74 Å
Bi ×1; neighbours 6 O at 2.17–2.64 Å
Bi ×1; neighbours 5 O at 2.20–2.39 Å
Bi ×1; neighbours 7 O at 2.11–2.77 Å
Bi ×1; neighbours 4 O at 2.15–2.53 Å
Bi ×1; neighbours 5 O at 2.16–2.87 Å
Bi ×1; neighbours 5 O at 2.16–2.43 Å
O ×1; neighbours 1 Ti at 1.97 Å, 1 Fe at 2.10 Å, 2 Bi at 2.17–2.43 Å
O ×1; neighbours 1 Ti at 1.93 Å, 1 Fe at 1.96 Å, 2 Bi at 2.35–2.64 Å
O ×1; neighbours 1 Fe at 2.06 Å, 1 Ti at 2.10 Å, 2 Bi at 2.20–2.35 Å
O ×1; neighbours 1 Ti at 1.92 Å, 1 Fe at 2.00 Å, 2 Bi at 2.27–2.72 Å
O ×1; neighbours 1 Ti at 2.00 Å, 2 Bi at 2.18–2.23 Å
O ×1; neighbours 1 Ti at 1.86 Å, 3 Bi at 2.20–2.65 Å
O ×1; neighbours 1 Ti at 2.02 Å, 3 Bi at 2.22–2.40 Å
O ×1; neighbours 1 Ti at 2.01 Å, 2 Bi at 2.11–2.21 Å
O ×1; neighbours 2 Ti at 1.94–2.01 Å, 1 Bi at 2.29 Å
O ×1; neighbours 2 Ti at 1.94–2.10 Å, 1 Bi at 2.16 Å
O ×1; neighbours 1 O at 1.46 Å, 1 Ti at 1.99 Å, 3 Bi at 2.53–2.87 Å
O ×1; neighbours 1 Ti at 1.81 Å, 2 Bi at 2.35–2.50 Å
O ×1; neighbours 1 Fe at 1.81 Å, 2 Bi at 2.26–2.76 Å
O ×1; neighbours 1 Ti at 1.70 Å, 1 Bi at 2.86 Å
O ×1; neighbours 2 Ti at 2.09–2.24 Å, 2 Bi at 2.22–2.39 Å
O ×1; neighbours 1 Ti at 2.05 Å, 2 Bi at 2.11–2.24 Å
O ×1; neighbours 2 Ti at 1.81–2.13 Å, 1 Bi at 2.35 Å
O ×1; neighbours 2 Ti at 1.80–1.94 Å
O ×1; neighbours 2 Ti at 1.89–1.91 Å, 1 Bi at 2.71 Å
O ×1; neighbours 2 Ti at 1.93–2.00 Å, 1 Bi at 2.15 Å
O ×1; neighbours 2 Ti at 1.89–2.06 Å, 2 Bi at 2.31–2.69 Å
O ×1; neighbours 2 Ti at 1.96–2.04 Å, 1 Bi at 2.20 Å
O ×1; neighbours 2 Ti at 1.88–2.03 Å, 2 Bi at 2.37–2.77 Å
O ×1; neighbours 2 Ti at 1.77–2.10 Å, 1 Bi at 2.77 Å
O ×1; neighbours 3 Bi at 2.15–2.42 Å
O ×1; neighbours 3 Bi at 2.16–2.38 Å
O ×1; neighbours 1 O at 1.46 Å, 3 Bi at 2.36–2.74 Å
Volume 607.1 Å³ per formula unit, formation energy -1899 kcal/mol

### Na2Co2B12O21
Space group C2/c (No. 15), 148 atoms in the conventional cell
Cell: a = 22.621 Å, b = 4.522 Å, c = 17.057 Å, β = 123.78 °
Na ×8; neighbours 7 O at 2.32–2.73 Å
Co ×8; neighbours 6 O at 2.00–2.30 Å
B ×8; neighbours 4 O at 1.43–1.52 Å
B ×8; neighbours 3 O at 1.35–1.39 Å
B ×8; neighbours 3 O at 1.37 Å
B ×8; neighbours 3 O at 1.35–1.38 Å
B ×8; neighbours 4 O at 1.42–1.56 Å
B ×8; neighbours 3 O at 1.34–1.39 Å
O ×8; neighbours 2 B at 1.39–1.47 Å, 1 Co at 2.30 Å, 1 Na at 2.49 Å
O ×8; neighbours 2 B at 1.36–1.47 Å, 1 Na at 2.38 Å
O ×8; neighbours 2 B at 1.35–1.48 Å, 1 Na at 2.32 Å
O ×8; neighbours 2 B at 1.39–1.47 Å, 1 Co at 2.29 Å, 1 Na at 2.60 Å
O ×8; neighbours 1 B at 1.34 Å, 2 Co at 2.00–2.02 Å, 1 Na at 2.61 Å
O ×8; neighbours 2 B at 1.35–1.43 Å
O ×8; neighbours 2 B at 1.37–1.39 Å, 1 Na at 2.73 Å
O ×8; neighbours 2 B at 1.37–1.38 Å, 1 Na at 2.70 Å
O ×8; neighbours 2 B at 1.37–1.56 Å, 1 Co at 2.02 Å
O ×4; neighbours 2 B at 1.42 Å
O ×8; neighbours 2 B at 1.37–1.52 Å, 1 Co at 2.06 Å
Volume 362.6 Å³ per formula unit, formation energy -2187 kcal/mol

### Cu2ZrCl6
Space group P1 (No. 1), 27 atoms in the conventional cell
Cell: a = 6.079 Å, b = 10.811 Å, c = 10.912 Å, α = 119.68 °, β = 90.22 °, γ = 91.06 °
Zr ×1; neighbours 6 Cl at 2.44–2.56 Å
Zr ×1; neighbours 6 Cl at 2.43–2.54 Å
Zr ×1; neighbours 6 Cl at 2.33–2.60 Å
Cu ×1; neighbours 4 Cl at 2.24–2.80 Å
Cu ×1; neighbours 4 Cl at 2.29–2.40 Å
Cu ×1; neighbours 4 Cl at 2.26–2.55 Å
Cu ×1; neighbours 4 Cl at 2.27–2.49 Å
Cu ×1; neighbours 4 Cl at 2.28–2.44 Å
Cu ×1; neighbours 4 Cl at 2.26–2.48 Å
Cl ×1; neighbours 1 Cu at 2.29 Å, 1 Zr at 2.43 Å
Cl ×1; neighbours 1 Cu at 2.24 Å, 1 Zr at 2.48 Å
Cl ×1; neighbours 1 Cu at 2.27 Å, 1 Zr at 2.47 Å
Cl ×1; neighbours 2 Cu at 2.29–2.55 Å, 1 Zr at 2.49 Å
Cl ×1; neighbours 2 Cu at 2.28–2.40 Å, 1 Zr at 2.56 Å
Cl ×1; neighbours 1 Cu at 2.24 Å, 1 Zr at 2.44 Å
Cl ×1; neighbours 1 Cu at 2.29 Å, 1 Zr at 2.45 Å
Cl ×1; neighbours 1 Cu at 2.26 Å, 1 Zr at 2.47 Å
Cl ×1; neighbours 1 Cu at 2.25 Å, 1 Zr at 2.47 Å
Cl ×1; neighbours 1 Zr at 2.33 Å
Cl ×1; neighbours 1 Cu at 2.27 Å, 1 Zr at 2.45 Å
Cl ×1; neighbours 1 Cu at 2.28 Å, 1 Zr at 2.45 Å
Cl ×1; neighbours 2 Cu at 2.31–2.80 Å, 1 Zr at 2.46 Å
Cl ×1; neighbours 2 Cu at 2.27–2.44 Å, 1 Zr at 2.57 Å
Cl ×1; neighbours 2 Cu at 2.31–2.49 Å, 1 Zr at 2.51 Å
Cl ×1; neighbours 2 Cu at 2.32 Å, 1 Zr at 2.60 Å
Cl ×1; neighbours 1 Cu at 2.26 Å, 1 Zr at 2.49 Å
Cl ×1; neighbours 2 Cu at 2.33–2.48 Å, 1 Zr at 2.54 Å
Volume 207.6 Å³ per formula unit, formation energy -302 kcal/mol

### Mo2WTe2Se2S2
Space group P3m1 (No. 156), 9 atoms in the conventional cell
Cell: a = 3.301 Å, c = 28.807 Å
Te ×1; neighbours 3 Mo at 2.68 Å, 6 Te at 3.30 Å
Te ×1; neighbours 3 Mo at 2.68 Å, 6 Te at 3.30 Å
Mo ×1; neighbours 6 Te at 2.68 Å, 6 Mo at 3.30 Å
Mo ×1; neighbours 6 Se at 2.53 Å
W ×1; neighbours 6 S at 2.44 Å
Se ×1; neighbours 3 Mo at 2.53 Å
Se ×1; neighbours 3 Mo at 2.53 Å
S ×1; neighbours 3 W at 2.44 Å
S ×1; neighbours 3 W at 2.44 Å
Volume 271.9 Å³ per formula unit, formation energy -121 kcal/mol

### Ag2W2O7
Space group P-1 (No. 2), 22 atoms in the conventional cell
Cell: a = 6.019 Å, b = 7.034 Å, c = 7.615 Å, α = 73.46 °, β = 86.04 °, γ = 75.58 °
Ag ×2; neighbours 4 O at 2.26–2.49 Å
Ag ×2; neighbours 4 O at 2.21–2.71 Å
W ×2; neighbours 6 O at 1.74–2.26 Å
W ×2; neighbours 6 O at 1.71–2.29 Å
O ×2; neighbours 2 W at 1.83–2.26 Å, 1 Ag at 2.30 Å
O ×2; neighbours 3 W at 2.00–2.29 Å, 1 Ag at 2.23 Å
O ×2; neighbours 1 W at 1.77 Å, 2 Ag at 2.21–2.49 Å
O ×2; neighbours 2 W at 1.92–2.04 Å, 1 Ag at 2.26 Å
O ×2; neighbours 2 W at 1.86–1.93 Å
O ×2; neighbours 1 W at 1.74 Å, 2 Ag at 2.40–2.71 Å
O ×2; neighbours 1 W at 1.71 Å, 1 Ag at 2.37 Å
Volume 149.6 Å³ per formula unit, formation energy -426 kcal/mol

### Zn7V3H3SO19
Space group P6_3mc (No. 186), 66 atoms in the conventional cell
Cell: a = 12.723 Å, c = 5.170 Å
V ×6; neighbours 4 O at 1.70–1.74 Å
Zn ×12; neighbours 6 O at 2.01–2.33 Å
Zn ×2; neighbours 6 O at 2.09 Å
H ×6; neighbours 1 O at 0.97 Å
S ×2; neighbours 4 O at 1.44–1.49 Å
O ×6; neighbours 1 V at 1.70 Å, 2 Zn at 2.09 Å
O ×12; neighbours 1 V at 1.71 Å, 2 Zn at 2.02 Å
O ×6; neighbours 1 V at 1.74 Å, 2 Zn at 2.01 Å
O ×6; neighbours 1 H at 0.97 Å, 4 Zn at 2.09–2.33 Å
O ×6; neighbours 1 S at 1.49 Å, 2 Zn at 2.14 Å
O ×2; neighbours 1 S at 1.44 Å
Volume 362.4 Å³ per formula unit, formation energy -1451 kcal/mol

### KNa2LiFe2Ti2Si8O24
Space group Cc (No. 9), 160 atoms in the conventional cell
Cell: a = 16.433 Å, b = 12.398 Å, c = 9.939 Å, β = 115.65 °
K ×4; neighbours 10 O at 2.74–3.18 Å
Na ×4; neighbours 8 O at 2.44–3.02 Å
Na ×4; neighbours 6 O at 2.37–2.84 Å
Li ×4; neighbours 6 O at 2.04–2.20 Å
Ti ×4; neighbours 6 O at 1.71–2.19 Å
Ti ×4; neighbours 6 O at 1.71–2.18 Å
Fe ×4; neighbours 6 O at 1.97–2.21 Å
Fe ×4; neighbours 6 O at 1.97–2.19 Å
Si ×4; neighbours 4 O at 1.61–1.63 Å
Si ×4; neighbours 4 O at 1.59–1.63 Å
Si ×4; neighbours 4 O at 1.58–1.66 Å
Si ×4; neighbours 4 O at 1.61–1.65 Å
Si ×4; neighbours 4 O at 1.61–1.63 Å
Si ×4; neighbours 4 O at 1.60–1.63 Å
Si ×4; neighbours 4 O at 1.58–1.66 Å
Si ×4; neighbours 4 O at 1.61–1.66 Å
O ×4; neighbours 1 Si at 1.63 Å, 1 Ti at 2.01 Å, 1 Fe at 2.15 Å, 1 Li at 2.20 Å
O ×4; neighbours 1 Si at 1.62 Å, 1 Li at 2.04 Å, 1 Ti at 2.06 Å, 1 Fe at 2.14 Å
O ×4; neighbours 1 Si at 1.63 Å, 1 Ti at 2.01 Å, 1 Li at 2.15 Å, 1 Fe at 2.19 Å
O ×4; neighbours 1 Si at 1.61 Å, 1 Li at 2.04 Å, 1 Fe at 2.12 Å, 1 Ti at 2.18 Å
O ×4; neighbours 1 Si at 1.61 Å, 1 Ti at 1.95 Å, 1 Na at 2.44 Å
O ×4; neighbours 1 Si at 1.58 Å, 1 Fe at 1.97 Å, 1 Na at 2.37 Å
O ×4; neighbours 1 Ti at 1.71 Å, 1 Li at 2.05 Å, 1 Fe at 2.17 Å
O ×4; neighbours 1 Ti at 1.71 Å, 1 Li at 2.07 Å, 1 Fe at 2.20 Å
O ×4; neighbours 1 Si at 1.61 Å, 1 Ti at 2.02 Å, 1 Fe at 2.20 Å, 1 Na at 2.47 Å
O ×4; neighbours 1 Si at 1.60 Å, 1 Ti at 2.09 Å, 1 Fe at 2.11 Å, 1 Na at 2.39 Å
O ×4; neighbours 2 Si at 1.63–1.66 Å, 2 Na at 2.50–2.88 Å
O ×4; neighbours 2 Si at 1.62–1.66 Å, 1 Na at 2.44 Å
O ×4; neighbours 1 Si at 1.61 Å, 1 Ti at 2.03 Å, 1 Fe at 2.21 Å, 1 Na at 2.49 Å
O ×4; neighbours 1 Si at 1.59 Å, 1 Fe at 2.10 Å, 1 Ti at 2.19 Å, 1 Na at 2.44 Å
O ×4; neighbours 2 Si at 1.62 Å, 1 K at 2.86 Å, 1 Na at 3.02 Å
O ×4; neighbours 2 Si at 1.63 Å, 1 K at 2.86 Å
O ×4; neighbours 2 Si at 1.61 Å, 1 K at 2.74 Å
O ×4; neighbours 2 Si at 1.61–1.62 Å, 1 K at 2.75 Å
O ×4; neighbours 1 Si at 1.62 Å, 1 Ti at 1.95 Å, 1 Na at 2.45 Å
O ×4; neighbours 1 Si at 1.58 Å, 1 Fe at 1.97 Å, 1 Na at 2.38 Å
O ×4; neighbours 2 Si at 1.62–1.65 Å, 2 K at 3.10 Å
O ×4; neighbours 2 Si at 1.62–1.64 Å, 2 K at 3.12–3.18 Å
O ×4; neighbours 2 Si at 1.64 Å, 1 Na at 2.66 Å, 1 K at 2.85 Å
O ×4; neighbours 2 Si at 1.62–1.66 Å, 1 K at 2.82 Å, 1 Na at 2.84 Å
Volume 456.4 Å³ per formula unit, formation energy -2708 kcal/mol

### Mg5Er
Space group C2/m (No. 12), 12 atoms in the conventional cell
Cell: a = 11.811 Å, b = 3.688 Å, c = 6.961 Å, β = 107.74 °
Er ×2; neighbours 12 Mg at 3.20–3.67 Å, 2 Er at 3.69 Å
Mg ×4; neighbours 7 Mg at 3.08–3.38 Å, 3 Er at 3.24–3.67 Å
Mg ×4; neighbours 7 Mg at 3.03–3.38 Å, 2 Er at 3.20 Å
Mg ×2; neighbours 8 Mg at 3.16 Å, 2 Er at 3.48 Å
Volume 144.4 Å³ per formula unit, formation energy -2 kcal/mol

* * *

Crystal structure (±3 kJ/mol per atom)

### HgO
Space group Fm-3m (No. 225), 8 atoms in the conventional cell
Cell: a = 4.816 Å
Hg ×4 at 0.0000 0.5000 0.5000; neighbours 6 O at 2.41 Å
O ×4 at 0.5000 0.0000 0.0000; neighbours 6 Hg at 2.41 Å
Volume 27.9 Å³ per formula unit, formation energy -66 kJ/mol